# Polymorphs of CaMg14Nb (computed, from a machine-learned potential, ±7 meV/atom)

1) P-6m2, 368.3 Å³ per formula unit, relative energy 17 meV/atom
   Ca: 12 Mg at 3.23–3.27 Å
   Mg: 10 Mg at 3.13–3.33 Å, 2 Ca at 3.23 Å
   Mg: 10 Mg at 3.05–3.26 Å, 2 Nb at 3.23 Å
   Mg: 1 Nb at 3.02 Å, 10 Mg at 3.05–3.28 Å, 1 Ca at 3.27 Å
   Mg: 12 Mg at 3.13–3.23 Å
   Nb: 12 Mg at 3.02–3.23 Å

2) P4/mmm, 364.6 Å³ per formula unit, relative energy 0 meV/atom
   Ca: 12 Mg at 3.22–3.26 Å
   Mg: 12 Mg at 3.22–3.26 Å
   Mg: 12 Mg at 3.07–3.22 Å
   Mg: 8 Mg at 3.17 Å, 2 Nb at 3.22 Å, 2 Ca at 3.22 Å
   Mg: 12 Mg at 3.17–3.22 Å
   Mg: 10 Mg at 3.04–3.40 Å, 1 Nb at 3.08 Å, 1 Ca at 3.26 Å
   Nb: 12 Mg at 3.08–3.22 Å

# Polymorphs of Na3CaNbSiP2O12

A) Cc, 253.2 Å³ per formula unit, energy above the lowest 0 meV/atom
   Na: 5 to 8 O at 2.21–3.02 Å
   Ca: 6 to 7 O at 2.13–3.11 Å
   Nb: 6 O at 1.88–2.16 Å
   Si: 4 O at 1.56–1.79 Å
   P: 4 O at 1.48–1.60 Å
   O: 0 to 1 Si at 1.56–1.79 Å, 0 to 3 Na at 2.21–3.02 Å, 0 to 1 Ca at 2.13–3.11 Å, 0 to 1 P at 1.48–1.60 Å, 0 to 1 Nb at 1.88–2.16 Å
B) Cc, 256.1 Å³ per formula unit, energy above the lowest 12 meV/atom
   Na: 6 to 8 O at 2.27–3.04 Å
   Ca: 6 O at 2.11–2.37 Å
   Nb: 6 O at 1.91–2.18 Å
   Si: 4 O at 1.56–1.73 Å
   P: 4 O at 1.48–1.62 Å
   O: 0 to 1 Si at 1.56–1.73 Å, 0 to 3 Na at 2.27–3.04 Å, 0 to 1 Ca at 2.11–2.37 Å, 0 to 1 P at 1.48–1.62 Å, 0 to 1 Nb at 1.91–2.18 Å

# Polymorphs of Ca4Nb2O9

A) P-1, 190.5 Å³ per formula unit, energy above the lowest 23 meV/atom
   Ca: 6 to 9 O at 2.25–3.13 Å
   Nb: 6 O at 1.87–2.38 Å
   O: 1 to 2 Nb at 1.87–2.38 Å, 2 to 4 Ca at 2.25–3.13 Å

B) P2_1/c, 189.8 Å³ per formula unit, energy above the lowest 0 meV/atom
   Ca: 6 to 8 O at 2.25–2.95 Å
   Nb: 6 O at 1.89–2.17 Å
   O: 1 to 2 Nb at 1.89–2.17 Å, 2 to 4 Ca at 2.25–2.95 Å

C) P1, 190.7 Å³ per formula unit, energy above the lowest 24 meV/atom
   Ca: 6 to 8 O at 2.23–3.07 Å
   Nb: 6 O at 1.86–2.41 Å
   O: 1 to 2 Nb at 1.86–2.41 Å, 2 to 4 Ca at 2.23–3.07 Å

D) Pc, 189.9 Å³ per formula unit, energy above the lowest 15 meV/atom
   Ca: 6 to 9 O at 2.23–3.14 Å
   Nb: 6 O at 1.88–2.27 Å
   O: 1 to 2 Nb at 1.88–2.27 Å, 2 to 4 Ca at 2.23–3.14 Å

# Ca2QNb2O8, Q = Mn, Fe, Co and Ni, space group C2/c (No. 15) (±0.03 eV/atom)

| compound | a (Å) | b (Å) | c (Å) | β (°) | volume per formula unit (Å³) | Q–O distance (Å) | formation energy (eV/atom) |
| --- | --- | --- | --- | --- | --- | --- | --- |
| Ca2MnNb2O8 | 18.930 | 6.262 | 5.456 | 91.5 | 161.6 | 2.15 | -2.944 |
| Ca2FeNb2O8 | 18.684 | 6.285 | 5.409 | 91.9 | 158.7 | 2.05 | -2.823 |
| Ca2CoNb2O8 | 18.652 | 6.193 | 5.430 | 91.3 | 156.8 | 2.09 | -2.790 |
| Ca2NiNb2O8 | 18.533 | 6.166 | 5.416 | 91.1 | 154.7 | 2.07 | -2.779 |

# Crystal structures (±0.05 eV/atom)

CaMg14Nb
Space group P4/mmm (No. 123), 16 atoms in the conventional cell
Cell: a = 6.436 Å, c = 8.801 Å
Ca ×1 at 0.0000 0.0000 0.5000; neighbours 12 Mg at 3.22–3.26 Å
Mg ×1 at 0.0000 0.0000 0.0000; neighbours 12 Mg at 3.22–3.26 Å
Mg ×1 at 0.5000 0.5000 0.0000; neighbours 12 Mg at 3.07–3.22 Å
Mg ×2 at 0.5000 0.0000 0.5000; neighbours 8 Mg at 3.17 Å, 2 Nb at 3.22 Å, 2 Ca at 3.22 Å
Mg ×2 at 0.5000 0.0000 0.0000; neighbours 12 Mg at 3.17–3.22 Å
Mg ×8 at 0.2640 0.7360 0.7503; neighbours 10 Mg at 3.04–3.40 Å, 1 Nb at 3.08 Å, 1 Ca at 3.26 Å
Nb ×1 at 0.5000 0.5000 0.5000; neighbours 12 Mg at 3.08–3.22 Å
Volume 364.6 Å³ per formula unit, formation energy 0.081 eV/atom
Same arrangement of atoms: CaMg14Zr, NaMg14Mo, NaMg14Nb, LiMg14Mo

CaMg6Nb
Space group P4/mmm (No. 123), 8 atoms in the conventional cell
Cell: a = 6.344 Å, c = 4.544 Å
Ca ×1 at 0.0000 0.0000 0.5000; neighbours 12 Mg at 3.17–3.33 Å
Mg ×2 at 0.0000 0.5000 0.5000; neighbours 2 Nb at 3.17 Å, 2 Ca at 3.17 Å, 8 Mg at 3.20 Å
Mg ×4 at 0.7291 0.2709 0.0000; neighbours 8 Mg at 2.91–3.44 Å, 2 Nb at 3.06 Å, 2 Ca at 3.33 Å
Nb ×1 at 0.5000 0.5000 0.5000; neighbours 12 Mg at 3.06–3.17 Å
Volume 182.9 Å³ per formula unit, formation energy 0.128 eV/atom
Same arrangement of atoms: NaMg6Hf, LiMg6Fe, CaMg6Zr, NaMg6W

CaMg14Nb
Space group P-6m2 (No. 187), 16 atoms in the conventional cell
Cell: a = 6.452 Å, c = 10.216 Å
Ca ×1 at 0.6667 0.3333 0.0000; neighbours 12 Mg at 3.23–3.27 Å
Mg ×3 at 0.6770 0.8385 0.0000; neighbours 10 Mg at 3.13–3.33 Å, 2 Ca at 3.23 Å
Mg ×3 at 0.6634 0.8317 0.5000; neighbours 10 Mg at 3.05–3.26 Å, 2 Nb at 3.23 Å
Mg ×6 at 0.8305 0.1695 0.2649; neighbours 1 Nb at 3.02 Å, 10 Mg at 3.05–3.28 Å, 1 Ca at 3.27 Å
Mg ×2 at 0.3333 0.6667 0.2419; neighbours 12 Mg at 3.13–3.23 Å
Nb ×1 at 0.6667 0.3333 0.5000; neighbours 12 Mg at 3.02–3.23 Å
Volume 368.3 Å³ per formula unit, formation energy 0.098 eV/atom
Same arrangement of atoms: Mg14WGa, Mg14WCo, NaMg14Sb, KMg14Ce

CaMg6NbO8
Space group P4/mmm (No. 123), 16 atoms in the conventional cell
Cell: a = 4.352 Å, c = 8.656 Å
Ca ×1 at 0.5000 0.5000 0.0000; neighbours 6 O at 2.18–2.30 Å
Mg ×1 at 0.5000 0.5000 0.5000; neighbours 6 O at 2.03–2.18 Å
Mg ×1 at 0.0000 0.0000 0.5000; neighbours 6 O at 2.05–2.18 Å
Mg ×4 at 0.5000 0.0000 0.2615; neighbours 6 O at 2.06–2.26 Å
Nb ×1 at 0.0000 0.0000 0.0000; neighbours 6 O at 2.18–2.28 Å
O ×2 at 0.5000 0.5000 0.2656; neighbours 5 Mg at 2.03–2.18 Å, 1 Ca at 2.30 Å
O ×2 at 0.0000 0.0000 0.2633; neighbours 5 Mg at 2.05–2.18 Å, 1 Nb at 2.28 Å
O ×2 at 0.5000 0.0000 0.0000; neighbours 2 Ca at 2.18 Å, 2 Nb at 2.18 Å, 2 Mg at 2.26 Å
O ×2 at 0.5000 0.0000 0.5000; neighbours 6 Mg at 2.06–2.18 Å
Volume 163.9 Å³ per formula unit, formation energy -2.787 eV/atom
Same arrangement of atoms: Mg6CdNiO8, Mg6CoHfO8, Mg6ZnCoO8, KMg6WO8

# Crystal structures (±0.03 eV per atom)

### Ca2Nb4Si3S6O36
Space group Cc (No. 9), 204 atoms in the conventional cell
Cell: a = 15.263 Å, b = 8.882 Å, c = 21.699 Å, β = 90.08 °
Ca ×4 at 0.9957 0.0029 0.3799; neighbours 6 O at 2.15–2.34 Å
Ca ×4 at 0.6724 0.0101 0.6996; neighbours 6 O at 2.19–2.39 Å
Nb ×4 at 0.5006 0.5064 0.6367; neighbours 6 O at 1.82–2.14 Å
Nb ×4 at 0.6700 0.0113 0.9744; neighbours 6 O at 1.83–2.18 Å
Nb ×4 at 0.3385 0.0048 0.0270; neighbours 6 O at 1.82–2.17 Å
Nb ×4 at 0.3364 0.9960 0.3021; neighbours 6 O at 1.82–2.09 Å
Si ×4 at 0.6735 0.7153 0.5861; neighbours 4 O at 1.53–1.69 Å
Si ×4 at 0.8084 0.1492 0.5850; neighbours 4 O at 1.54–1.68 Å
Si ×4 at 0.4782 0.1163 0.9173; neighbours 4 O at 1.54–1.71 Å
S ×4 at 0.4846 0.2284 0.2515; neighbours 4 O at 1.43–1.53 Å
S ×4 at 0.3739 0.6560 0.2498; neighbours 4 O at 1.43–1.55 Å
S ×4 at 0.1389 0.1146 0.2553; neighbours 4 O at 1.43–1.51 Å
S ×4 at 0.5230 0.1529 0.5816; neighbours 4 O at 1.42–1.49 Å
S ×4 at 0.3182 0.7348 0.9150; neighbours 4 O at 1.43–1.50 Å
S ×4 at 0.2037 0.1577 0.9173; neighbours 4 O at 1.43–1.50 Å
O ×4 at 0.4756 0.3100 0.3077; neighbours 1 S at 1.43 Å, 1 Ca at 2.34 Å
O ×4 at 0.4310 0.6405 0.3017; neighbours 1 S at 1.43 Å, 1 Ca at 2.31 Å
O ×4 at 0.1029 0.0432 0.3087; neighbours 1 S at 1.43 Å, 1 Ca at 2.28 Å
O ×4 at 0.4697 0.6704 0.6973; neighbours 1 S at 1.50 Å, 1 Nb at 2.02 Å
O ×4 at 0.0981 0.9473 0.6979; neighbours 1 S at 1.50 Å, 1 Nb at 2.06 Å
O ×4 at 0.4221 0.3585 0.6912; neighbours 1 S at 1.48 Å, 1 Nb at 2.14 Å
O ×4 at 0.6980 0.8139 0.6415; neighbours 1 Si at 1.53 Å, 1 Ca at 2.19 Å
O ×4 at 0.5502 0.0733 0.6353; neighbours 1 S at 1.42 Å, 1 Ca at 2.39 Å
O ×4 at 0.7508 0.1621 0.6428; neighbours 1 Si at 1.54 Å, 1 Ca at 2.19 Å
O ×4 at 0.6572 0.1796 0.0221; neighbours 1 Si at 1.69 Å, 1 Nb at 1.83 Å
O ×4 at 0.7585 0.9199 0.0237; neighbours 1 Si at 1.65 Å, 1 Nb at 1.90 Å
O ×4 at 0.5728 0.8870 0.0261; neighbours 1 S at 1.47 Å, 1 Nb at 2.16 Å
O ×4 at 0.2892 0.8367 0.9634; neighbours 1 S at 1.46 Å, 1 Nb at 2.17 Å
O ×4 at 0.2625 0.1336 0.9700; neighbours 1 S at 1.47 Å, 1 Nb at 2.04 Å
O ×4 at 0.4258 0.0145 0.9673; neighbours 1 Si at 1.62 Å, 1 Nb at 1.86 Å
O ×4 at 0.3107 0.1891 0.3543; neighbours 1 S at 1.48 Å, 1 Nb at 2.09 Å
O ×4 at 0.4277 0.9445 0.3516; neighbours 1 Si at 1.71 Å, 1 Nb at 1.82 Å
O ×4 at 0.2511 0.8887 0.3600; neighbours 1 S at 1.50 Å, 1 Nb at 2.05 Å
O ×4 at 0.4043 0.3242 0.4259; neighbours 1 S at 1.43 Å, 1 Ca at 2.34 Å
O ×4 at 0.4715 0.7121 0.4272; neighbours 1 Si at 1.54 Å, 1 Ca at 2.15 Å
O ×4 at 0.1246 0.9263 0.4255; neighbours 1 S at 1.43 Å, 1 Ca at 2.30 Å
O ×4 at 0.5783 0.6229 0.5942; neighbours 1 Si at 1.68 Å, 1 Nb at 1.82 Å
O ×4 at 0.5325 0.3195 0.5885; neighbours 1 S at 1.49 Å, 1 Nb at 2.02 Å
O ×4 at 0.9009 0.0489 0.5933; neighbours 1 Si at 1.68 Å, 1 Nb at 1.83 Å
O ×4 at 0.5638 0.8554 0.7452; neighbours 1 S at 1.43 Å, 1 Ca at 2.37 Å
O ×4 at 0.6328 0.2243 0.7560; neighbours 1 S at 1.43 Å, 1 Ca at 2.34 Å
O ×4 at 0.7978 0.9376 0.7528; neighbours 1 S at 1.43 Å, 1 Ca at 2.33 Å
O ×4 at 0.7532 0.1087 0.9133; neighbours 1 S at 1.50 Å, 1 Nb at 2.03 Å
O ×4 at 0.6876 0.8196 0.9126; neighbours 1 S at 1.46 Å, 1 Nb at 2.18 Å
O ×4 at 0.5769 0.0462 0.9191; neighbours 1 Si at 1.63 Å, 1 Nb at 1.89 Å
O ×4 at 0.2431 0.9179 0.0693; neighbours 1 Si at 1.63 Å, 1 Nb at 1.89 Å
O ×4 at 0.3523 0.1836 0.0668; neighbours 1 Si at 1.68 Å, 1 Nb at 1.82 Å
O ×4 at 0.4271 0.8712 0.0719; neighbours 1 S at 1.49 Å, 1 Nb at 2.05 Å
O ×4 at 0.4071 0.1200 0.2468; neighbours 1 S at 1.53 Å, 1 Nb at 1.96 Å
O ×4 at 0.3426 0.8217 0.2491; neighbours 1 S at 1.55 Å, 1 Nb at 1.93 Å
O ×4 at 0.2335 0.0663 0.2513; neighbours 1 S at 1.51 Å, 1 Nb at 2.02 Å
Volume 735.4 Å³ per formula unit, formation energy -116.64 eV per formula unit

---

### Ca2Nb10Si9S9O72
Space group P1 (No. 1), 102 atoms in the conventional cell
Cell: a = 8.721 Å, b = 8.748 Å, c = 22.032 Å, α = 89.35 °, β = 89.59 °, γ = 60.39 °
Ca: neighbours 6 O at 2.14–2.42 Å
Nb: neighbours 6 O at 1.78–2.25 Å
Si: neighbours 4 O at 1.53–1.73 Å
S: neighbours 4 O at 1.42–1.54 Å
O: neighbours 0 to 1 S at 1.42–1.54 Å, 0 to 1 Nb at 1.78–2.25 Å, 0 to 1 Si at 1.53–1.73 Å, 0 to 1 Ca at 2.14–2.42 Å
Volume 1461.1 Å³ per formula unit, formation energy -249.11 eV per formula unit

---

### Ca2ScNbO6
Space group Fm-3m (No. 225), 40 atoms in the conventional cell
Cell: a = 7.976 Å
Ca ×8 at 0.2500 0.7500 0.7500; neighbours 12 O at 2.82 Å
Sc ×4 at 0.0000 0.0000 0.0000; neighbours 6 O at 2.03 Å
Nb ×4 at 0.5000 0.5000 0.5000; neighbours 6 O at 1.95 Å
O ×24 at 0.2551 0.0000 0.0000; neighbours 1 Nb at 1.95 Å, 1 Sc at 2.03 Å, 4 Ca at 2.82 Å
Volume 126.9 Å³ per formula unit, formation energy -33.33 eV per formula unit
Same arrangement of atoms: Cs2AgYF6, Cs2LiNdF6, Rb2AgAlCl6, YbEu2TaO6

# LNb3VCl11, L = K, Rb and Cs, space group Pnma (No. 62) (±3 kJ/mol per atom)

compound: KNb3VCl11, RbNb3VCl11, CsNb3VCl11
a (Å): 12.583, 12.639, 12.801
b (Å): 6.762, 6.781, 6.816
c (Å): 17.051, 17.070, 17.107
L–Cl distance (Å): 3.28, 3.40, 3.44
formation energy (kJ/mol): -2524, -2545, -2568

# Crystal structures (±0.03 eV per atom)

SrNiNb2ClO7
Space group P2 (No. 3), 12 atoms in the conventional cell
Cell: a = 3.783 Å, b = 3.896 Å, c = 11.926 Å, β = 91.36 °
Sr ×1; neighbours 12 O at 2.60–2.85 Å
Nb ×2; neighbours 6 O at 1.77–2.34 Å
Ni ×1; neighbours 2 O at 1.90 Å, 2 Cl at 2.38 Å
Cl ×1; neighbours 2 Ni at 2.38 Å
O ×2; neighbours 2 Nb at 1.97–2.00 Å, 2 Sr at 2.60–2.62 Å
O ×2; neighbours 1 Nb at 1.77 Å, 1 Ni at 1.90 Å
O ×2; neighbours 2 Nb at 1.95–2.02 Å, 2 Sr at 2.61–2.85 Å
O ×1; neighbours 2 Nb at 2.34 Å, 4 Sr at 2.71 Å
Volume 175.7 Å³ per formula unit, formation energy -28.73 eV per formula unit

---

NbCl2O
Space group C2 (No. 5), 16 atoms in the conventional cell
Cell: a = 12.775 Å, b = 3.905 Å, c = 6.674 Å, β = 105.78 °
Nb ×4; neighbours 2 O at 1.78–2.13 Å, 4 Cl at 2.43–2.52 Å
Cl ×4; neighbours 2 Nb at 2.51 Å
Cl ×4; neighbours 2 Nb at 2.43 Å
O ×4; neighbours 2 Nb at 1.78–2.13 Å
Volume 80.1 Å³ per formula unit, formation energy -8.06 eV per formula unit

---

NbCl4O2
Space group P1 (No. 1), 7 atoms in the conventional cell
Cell: a = 4.431 Å, b = 6.185 Å, c = 6.617 Å, α = 100.42 °, β = 107.65 °, γ = 100.23 °
Nb ×1; neighbours 2 O at 1.71–1.84 Å, 4 Cl at 2.40–2.86 Å
Cl ×1; neighbours 1 Nb at 2.40 Å
Cl ×1; neighbours 2 Nb at 2.54–2.64 Å
Cl ×1; neighbours 1 Cl at 2.00 Å, 1 Nb at 2.86 Å
Cl ×1; neighbours 1 Cl at 2.00 Å
O ×1; neighbours 1 Nb at 1.84 Å
O ×1; neighbours 1 Nb at 1.71 Å
Volume 164.6 Å³ per formula unit, formation energy -7.03 eV per formula unit

---

NbCl3O
Space group P-42_1m (No. 113), 20 atoms in the conventional cell
Cell: a = 10.739 Å, c = 3.935 Å
Nb ×4; neighbours 2 O at 1.75–2.20 Å, 4 Cl at 2.27–2.53 Å
Cl ×4; neighbours 2 Nb at 2.53 Å
Cl ×8; neighbours 1 Nb at 2.27 Å
O ×4; neighbours 2 Nb at 1.75–2.20 Å
Volume 113.4 Å³ per formula unit, formation energy -9.20 eV per formula unit

---

NbPCl8O
Space group Pnma (No. 62), 44 atoms in the conventional cell
Cell: a = 15.977 Å, b = 7.986 Å, c = 8.728 Å
Nb ×4; neighbours 1 O at 2.17 Å, 5 Cl at 2.26–2.38 Å
P ×4; neighbours 1 O at 1.48 Å, 3 Cl at 1.96 Å
Cl ×8; neighbours 1 P at 1.96 Å
Cl ×4; neighbours 1 P at 1.96 Å
Cl ×8; neighbours 1 Nb at 2.31 Å
Cl ×4; neighbours 1 Nb at 2.38 Å
Cl ×4; neighbours 1 Nb at 2.32 Å
Cl ×4; neighbours 1 Nb at 2.26 Å
O ×4; neighbours 1 P at 1.48 Å, 1 Nb at 2.17 Å
Volume 278.4 Å³ per formula unit, formation energy -15.01 eV per formula unit

---

Pr3NbCl6O4
Space group P-3 (No. 147), 28 atoms in the conventional cell
Cell: a = 12.593 Å, c = 3.961 Å
Pr ×6; neighbours 3 O at 2.34–3.13 Å, 7 Cl at 2.88–3.20 Å
Nb ×2; neighbours 5 O at 1.87–2.09 Å
Cl ×6; neighbours 4 Pr at 2.97–3.20 Å
Cl ×6; neighbours 3 Pr at 2.88–2.98 Å
O ×6; neighbours 1 Nb at 1.88 Å, 2 Pr at 2.34 Å
O ×2; neighbours 2 Nb at 1.87–2.09 Å, 3 Pr at 3.13 Å
Volume 272.0 Å³ per formula unit, formation energy -41.96 eV per formula unit